Relaxed crystal structures (computed, ±3 kJ/mol per atom)

### MgCrV3O10
Space group Cm (No. 8), 30 atoms in the conventional cell
Cell: a = 8.995 Å, b = 6.495 Å, c = 6.665 Å, β = 102.47 °
Mg ×2 at 0.5157 0.5000 0.5056; neighbours 6 O at 2.02–2.09 Å
V ×2 at 0.3489 0.0000 0.3118; neighbours 6 O at 1.62–2.22 Å
V ×2 at 0.6794 0.0000 0.6903; neighbours 6 O at 1.62–2.24 Å
V ×2 at 0.7409 0.0000 0.2315; neighbours 4 O at 1.67–1.75 Å
Cr ×2 at 0.2915 0.0000 0.7732; neighbours 4 O at 1.65–1.75 Å
O ×4 at 0.6596 0.3043 0.6887; neighbours 1 Cr at 1.75 Å, 1 V at 1.98 Å, 1 Mg at 2.02 Å
O ×2 at 0.1682 0.0000 0.3085; neighbours 1 V at 1.62 Å, 1 Mg at 2.09 Å
O ×2 at 0.4238 0.0000 0.6222; neighbours 1 Cr at 1.72 Å, 2 V at 2.03–2.24 Å
O ×2 at 0.3556 0.0000 0.0245; neighbours 1 Cr at 1.65 Å, 1 V at 1.93 Å
O ×4 at 0.3684 0.3027 0.3120; neighbours 2 V at 1.73–1.97 Å, 1 Mg at 2.08 Å
O ×2 at 0.6692 0.0000 0.9794; neighbours 2 V at 1.67–1.95 Å
O ×2 at 0.6011 0.0000 0.3770; neighbours 3 V at 1.75–2.22 Å
O ×2 at 0.8599 0.0000 0.6939; neighbours 1 V at 1.62 Å, 1 Mg at 2.07 Å
Volume 190.1 Å³ per formula unit, formation energy -3413 kJ/mol

### MgCr2V4O12
Space group P1 (No. 1), 19 atoms in the conventional cell
Cell: a = 5.446 Å, b = 6.698 Å, c = 7.031 Å, α = 79.06 °, β = 72.98 °, γ = 70.05 °
Mg ×1 at 0.2152 0.7457 0.2795; neighbours 6 O at 1.98–2.50 Å
V ×1 at 0.2275 0.1857 0.4097; neighbours 4 O at 1.79–1.91 Å
V ×1 at 0.7128 0.3830 0.2008; neighbours 4 O at 1.68–1.76 Å
V ×1 at 0.2787 0.6188 0.7870; neighbours 4 O at 1.67–1.84 Å
V ×1 at 0.7067 0.8459 0.6136; neighbours 5 O at 1.84–2.09 Å
Cr ×1 at 0.2594 0.0823 0.9193; neighbours 6 O at 1.92–2.07 Å
Cr ×1 at 0.7485 0.9213 0.0847; neighbours 6 O at 1.90–2.05 Å
O ×1 at 0.3458 0.0121 0.1945; neighbours 1 V at 1.91 Å, 2 Cr at 2.01–2.06 Å, 1 Mg at 2.06 Å
O ×1 at 0.3112 0.0469 0.6380; neighbours 2 V at 1.79–2.09 Å, 1 Cr at 1.96 Å
O ×1 at 0.8517 0.1944 0.0267; neighbours 1 V at 1.75 Å, 2 Cr at 2.03 Å
O ×1 at 0.3651 0.4206 0.2996; neighbours 2 V at 1.76–1.91 Å, 1 Mg at 2.04 Å
O ×1 at 0.2539 0.3785 0.8906; neighbours 1 V at 1.67 Å, 1 Cr at 1.95 Å
O ×1 at 0.8674 0.3029 0.3906; neighbours 2 V at 1.69–1.88 Å
O ×1 at 0.1138 0.7100 0.5973; neighbours 2 V at 1.72–2.07 Å, 1 Mg at 2.13 Å
O ×1 at 0.7073 0.6355 0.1117; neighbours 1 V at 1.68 Å, 1 Cr at 1.97 Å, 1 Mg at 2.50 Å
O ×1 at 0.6117 0.5899 0.6929; neighbours 2 V at 1.69–1.90 Å
O ×1 at 0.1594 0.8009 0.9829; neighbours 1 V at 1.84 Å, 2 Cr at 2.05–2.07 Å, 1 Mg at 2.14 Å
O ×1 at 0.8203 0.8854 0.3399; neighbours 1 V at 1.84 Å, 1 Cr at 1.90 Å, 1 Mg at 1.98 Å
O ×1 at 0.6458 0.9802 0.8371; neighbours 1 V at 1.85 Å, 2 Cr at 1.91 Å
Volume 229.4 Å³ per formula unit, formation energy -4407 kJ/mol

### MgCrVO4
Space group C2/m (No. 12), 28 atoms in the conventional cell
Cell: a = 10.240 Å, b = 5.907 Å, c = 5.892 Å, β = 125.04 °
Mg ×4 at 0.1239 0.5000 0.3739; neighbours 4 O at 1.96 Å
V ×2 at 0.0000 0.0000 0.5000; neighbours 6 O at 2.00–2.04 Å
V ×2 at 0.0000 0.0000 0.0000; neighbours 6 O at 2.01 Å
Cr ×4 at 0.7500 0.2500 0.0000; neighbours 6 O at 1.99 Å
O ×4 at 0.7611 0.0000 0.7824; neighbours 1 Mg at 1.97 Å, 2 Cr at 2.00 Å, 1 V at 2.01 Å
O ×4 at 0.7571 0.0000 0.2334; neighbours 1 Mg at 1.96 Å, 2 Cr at 1.99 Å, 1 V at 2.04 Å
O ×8 at 0.9877 0.7696 0.2401; neighbours 1 Mg at 1.96 Å, 1 Cr at 2.00 Å, 2 V at 2.00–2.02 Å
Volume 72.9 Å³ per formula unit, formation energy -1813 kJ/mol

### MgCr4V2O12
Space group P-4 (No. 81), 19 atoms in the conventional cell
Cell: a = 4.652 Å, c = 8.570 Å
Mg ×1 at 0.5000 0.5000 0.0000; neighbours 4 O at 1.88 Å
V ×2 at 0.5000 0.0000 0.7341; neighbours 6 O at 1.77–1.98 Å
Cr ×2 at 0.5000 0.0000 0.0918; neighbours 6 O at 1.92–2.03 Å
Cr ×2 at 0.5000 0.0000 0.4116; neighbours 6 O at 1.93–2.01 Å
O ×4 at 0.6969 0.8126 0.9121; neighbours 1 Mg at 1.88 Å, 1 V at 1.98 Å, 2 Cr at 1.99–2.03 Å
O ×4 at 0.6975 0.7856 0.2506; neighbours 2 Cr at 1.92 Å, 1 V at 1.94 Å
O ×4 at 0.6985 0.8085 0.5911; neighbours 1 V at 1.77 Å, 2 Cr at 2.00 Å
Volume 185.5 Å³ per formula unit, formation energy -4130 kJ/mol

### MgCr2V4O12
Space group P1 (No. 1), 19 atoms in the conventional cell
Cell: a = 5.371 Å, b = 6.659 Å, c = 6.992 Å, α = 82.58 °, β = 73.55 °, γ = 76.79 °
Mg ×1 at 0.3758 0.5844 0.1203; neighbours 4 O at 1.95–2.23 Å
V ×1 at 0.3639 0.1489 0.3875; neighbours 5 O at 1.72–2.04 Å
V ×1 at 0.8808 0.3665 0.1749; neighbours 5 O at 1.69–2.13 Å
V ×1 at 0.1191 0.6164 0.8080; neighbours 5 O at 1.68–2.15 Å
V ×1 at 0.6469 0.8266 0.6081; neighbours 5 O at 1.68–2.18 Å
Cr ×1 at 0.2726 0.0760 0.9240; neighbours 6 O at 1.95–2.04 Å
Cr ×1 at 0.7579 0.9169 0.0712; neighbours 6 O at 1.92–2.02 Å
O ×1 at 0.3692 0.0034 0.1763; neighbours 1 V at 1.86 Å, 2 Cr at 1.95–1.98 Å
O ×1 at 0.2859 0.0650 0.6370; neighbours 2 V at 1.72–2.18 Å, 1 Cr at 2.00 Å
O ×1 at 0.8905 0.1685 0.0179; neighbours 1 V at 1.80 Å, 2 Cr at 1.92–1.95 Å
O ×1 at 0.5167 0.3733 0.3048; neighbours 2 V at 1.82–1.90 Å, 1 Mg at 1.95 Å
O ×1 at 0.2435 0.3812 0.9546; neighbours 2 V at 1.86–2.13 Å, 1 Cr at 2.04 Å, 1 Mg at 2.23 Å
O ×1 at 0.0375 0.3432 0.3570; neighbours 2 V at 1.69–1.97 Å
O ×1 at 0.9823 0.6507 0.6149; neighbours 2 V at 1.68–1.92 Å
O ×1 at 0.7590 0.6216 0.0421; neighbours 2 V at 1.90–2.15 Å, 1 Cr at 2.00 Å, 1 Mg at 2.04 Å
O ×1 at 0.4712 0.6391 0.6503; neighbours 2 V at 1.68–1.93 Å
O ×1 at 0.1518 0.8032 0.9780; neighbours 1 V at 1.90 Å, 1 Mg at 2.02 Å, 2 Cr at 2.02 Å
O ×1 at 0.7221 0.9497 0.3551; neighbours 2 V at 1.83–2.04 Å, 1 Cr at 1.98 Å
O ×1 at 0.6532 0.9655 0.8179; neighbours 1 V at 1.84 Å, 2 Cr at 1.97 Å
Volume 232.9 Å³ per formula unit, formation energy -4333 kJ/mol

### Mg6CrVO8
Space group P4/mmm (No. 123), 16 atoms in the conventional cell
Cell: a = 4.242 Å, c = 8.393 Å
Mg ×1 at 0.5000 0.5000 0.5000; neighbours 6 O at 2.06–2.12 Å
Mg ×1 at 0.0000 0.0000 0.5000; neighbours 6 O at 2.08–2.12 Å
Mg ×4 at 0.5000 0.0000 0.2511; neighbours 6 O at 2.09–2.12 Å
V ×1 at 0.5000 0.5000 0.0000; neighbours 6 O at 2.12–2.14 Å
Cr ×1 at 0.0000 0.0000 0.0000; neighbours 6 O at 2.11 Å
O ×2 at 0.5000 0.5000 0.2547; neighbours 5 Mg at 2.06–2.12 Å, 1 V at 2.14 Å
O ×2 at 0.0000 0.0000 0.2520; neighbours 5 Mg at 2.08–2.12 Å, 1 Cr at 2.11 Å
O ×2 at 0.5000 0.0000 0.0000; neighbours 2 Mg at 2.11 Å, 2 V at 2.12 Å, 2 Cr at 2.12 Å
O ×2 at 0.5000 0.0000 0.5000; neighbours 6 Mg at 2.09–2.12 Å
Volume 151.0 Å³ per formula unit, formation energy -4308 kJ/mol
Same arrangement of atoms: NaMg6YO8, Mg6YNbO8, Mg6CuTiO8, Mg6CoFeO8

### MgCrV5O12
Space group C2 (No. 5), 38 atoms in the conventional cell
Cell: a = 10.905 Å, b = 8.483 Å, c = 5.386 Å, β = 115.52 °
Mg ×2 at 0.0000 0.7183 0.0000; neighbours 6 O at 2.07–2.18 Å
V ×2 at 0.0000 0.9241 0.5000; neighbours 6 O at 1.92–2.06 Å
V ×4 at 0.7908 0.4032 0.0196; neighbours 4 O at 1.74–1.86 Å
V ×4 at 0.7714 0.6167 0.4690; neighbours 5 O at 1.71–2.13 Å
Cr ×2 at 0.0000 0.0848 0.0000; neighbours 6 O at 1.97–2.05 Å
O ×4 at 0.6053 0.4060 0.9210; neighbours 2 V at 1.86–2.06 Å, 1 Cr at 2.05 Å, 1 Mg at 2.11 Å
O ×4 at 0.8379 0.2166 0.9285; neighbours 2 V at 1.80–2.13 Å, 1 Cr at 1.98 Å
O ×4 at 0.5964 0.5836 0.4044; neighbours 2 V at 1.81–1.92 Å, 1 Cr at 1.97 Å
O ×4 at 0.8458 0.5532 0.8555; neighbours 2 V at 1.79–1.96 Å, 1 Mg at 2.07 Å
O ×4 at 0.8428 0.4434 0.3680; neighbours 2 V at 1.74–1.85 Å
O ×4 at 0.8891 0.7656 0.5613; neighbours 2 V at 1.71–1.93 Å, 1 Mg at 2.18 Å
Volume 224.8 Å³ per formula unit, formation energy -4477 kJ/mol

### MgCrW2O8
Space group P1 (No. 1), 12 atoms in the conventional cell
Cell: a = 4.871 Å, b = 5.224 Å, c = 6.871 Å, α = 72.77 °, β = 80.33 °, γ = 74.12 °
Mg ×1 at 0.2168 0.0760 0.3138; neighbours 4 O at 1.93–2.07 Å
Cr ×1 at 0.9855 0.1305 0.7857; neighbours 6 O at 1.95–1.99 Å
W ×1 at 0.7262 0.7519 0.6296; neighbours 6 O at 1.76–2.29 Å
W ×1 at 0.2302 0.5133 0.9394; neighbours 6 O at 1.76–2.17 Å
O ×1 at 0.5822 0.8219 0.3961; neighbours 1 W at 1.76 Å, 1 Mg at 1.96 Å
O ×1 at 0.9180 0.0557 0.5380; neighbours 1 Mg at 1.93 Å, 1 W at 1.95 Å, 1 Cr at 1.95 Å
O ×1 at 0.6095 0.3944 0.8110; neighbours 2 W at 1.93–2.08 Å, 1 Cr at 1.98 Å
O ×1 at 0.8774 0.7739 0.9204; neighbours 2 W at 1.87–2.29 Å, 1 Cr at 1.99 Å
O ×1 at 0.1080 0.1824 0.0290; neighbours 1 W at 1.88 Å, 1 Cr at 1.98 Å, 1 Mg at 1.99 Å
O ×1 at 0.3036 0.4614 0.1917; neighbours 1 W at 1.76 Å, 1 Mg at 2.07 Å
O ×1 at 0.3551 0.8641 0.7809; neighbours 1 Cr at 1.95 Å, 2 W at 1.96–2.03 Å
O ×1 at 0.0957 0.4839 0.6624; neighbours 2 W at 1.95–2.17 Å, 1 Cr at 1.97 Å
Volume 159.9 Å³ per formula unit, formation energy -2590 kJ/mol